## Crystal structure (calculated, machine-learned potential, ±0.7 kcal/mol per atom)

ZnNi2PrO6
Space group Pc (No. 7), 20 atoms in the conventional cell
Cell: a = 5.115 Å, b = 5.304 Å, c = 8.979 Å, β = 124.69 °
Pr ×2 at 0.0166 0.8087 0.9999
Zn ×2 at 0.4802 0.3022 0.9934
Ni ×2 at 0.2481 0.2562 0.2488
Ni ×2 at 0.7498 0.2522 0.7502
O ×2 at 0.6073 0.3109 0.5089
O ×2 at 0.3995 0.5596 0.1979
O ×2 at 0.0061 0.5357 0.8145
O ×2 at 0.1131 0.0656 0.8061
O ×2 at 0.5141 0.0572 0.1887
O ×2 at 0.8655 0.7887 0.4915
Volume 100.2 Å³ per formula unit, formation energy -407 kcal/mol